Mixtures of solids and their lowest-energy products at 0 K (computed)

3 CoO + 2 Ac = 3 Co + Ac2O3   -11.07 ± 0.16 eV
TlBr + LuBr3: no products of lower energy found
MgO + Ga: no products of lower energy found
CsBr + RuBr3: no products of lower energy found
Dy2S3 + Pu = 2 DyS + PuS   -1.46 ± 0.5 eV
2 UN2 + 3 Zr = U + 2 ZrN + ZrUN2   -6.24 ± 0.8 eV
PbBr2 + Fe: no products of lower energy found
2 AsCl3 + 3 Mn = 2 As + 3 MnCl2   -8.61 ± 0.2 eV
3 SnCl4 + 4 Ce = 3 Sn + 4 CeCl3   -26.87 ± 0.4 eV
SnS + SrS: no products of lower energy found

* * *

Crystal structures of CoO (±1.3 kJ/mol)

a) P6_3mc, 23.7 Å³ per formula unit, energy above the lowest 0.0 kJ/mol; a = 3.251 Å, c = 5.179 Å
   Co: 4 O at 1.97 Å
   O: 4 Co at 1.97 Å
b) P1, 24.1 Å³ per formula unit, energy above the lowest 46.8 kJ/mol; a = 9.538 Å, b = 9.715 Å, c = 10.746 Å, α = 96.6 °, β = 100.1 °, γ = 96.5 °
   Co: 3 to 5 O at 1.83–2.41 Å, 0 to 1 Co at 2.58 Å
   O: 3 to 5 Co at 1.83–2.41 Å
c) Fm-3m, 19.0 Å³ per formula unit, energy above the lowest 1.0 kJ/mol; a = 4.239 Å
   Co: 6 O at 2.12 Å
   O: 6 Co at 2.12 Å

* * *

Average Na voltages between lowest structures, 0 K (±0.16 V)

| composition without Na | step | Na per unit of it | voltage against Na metal (V) |
| --- | --- | --- | --- |
| CoPO4 | CoPO4 to NaCoPO4 | 0 to 1 | 4.21 |
| CoP3O9 | CoP3O9 to NaCoP3O9 | 0 to 1 | 4.98 |
| Co2O7 | Na8Co2O7 to Na9Co2O7 | 8 to 9 | 0.85 |
| Co2P3O10 | Co2P3O10 to NaCo2P3O10 | 0 to 1 | 4.74 |